Li2Mn2SbO6 polymorphs (computed, from a machine-learned potential, ±7 kJ/mol)

A) Aea2, 126.2 Å³ per formula unit, energy above the lowest 0.0 kJ/mol
   Li: 4 O at 1.89–2.11 Å
   Mn: 6 O at 2.14–2.22 Å
   Mn: 6 O at 1.91–2.36 Å
   Sb: 6 O at 1.97–2.01 Å
   O: 2 Mn at 1.91–2.22 Å, 1 Sb at 2.01 Å, 1 Li at 2.07 Å
   O: 2 Li at 1.89–2.11 Å, 1 Sb at 1.97 Å, 2 Mn at 2.16–2.36 Å
   O: 2 Mn at 1.94–2.14 Å, 1 Sb at 2.00 Å, 1 Li at 2.02 Å
B) C222_1, 122.6 Å³ per formula unit, energy above the lowest 25.6 kJ/mol
   Li: 4 O at 1.91–2.21 Å
   Li: 4 O at 2.06–2.15 Å
   Mn: 6 O at 1.93–2.30 Å
   Mn: 6 O at 2.10–2.30 Å
   Sb: 6 O at 1.97–2.04 Å
   O: 2 Mn at 1.93–2.10 Å, 1 Sb at 1.97 Å
   O: 2 Mn at 1.94–2.30 Å, 1 Sb at 2.04 Å, 2 Li at 2.06–2.21 Å
   O: 2 Li at 1.91–2.15 Å, 1 Sb at 1.98 Å, 2 Mn at 2.12–2.30 Å